Crystal structures (computed, machine-learned potential, ±3 kJ/mol per atom)

### CeSe2
Space group Cmcm (No. 63), 36 atoms in the conventional cell
Cell: a = 23.268 Å, b = 7.520 Å, c = 5.595 Å
Ce ×8; neighbours 8 Se at 2.93–3.20 Å
Ce ×4; neighbours 8 Se at 3.01–3.07 Å
Se ×8; neighbours 2 Se at 2.80 Å, 4 Ce at 3.01–3.08 Å
Se ×8; neighbours 2 Se at 2.80 Å, 4 Ce at 3.07–3.20 Å
Se ×8; neighbours 4 Ce at 2.93–2.98 Å
Volume 81.6 Å³ per formula unit, formation energy -534 kJ/mol

### CeSe2
Space group C2/m (No. 12), 24 atoms in the conventional cell
Cell: a = 17.526 Å, b = 5.602 Å, c = 8.983 Å, β = 108.78 °
Ce ×4; neighbours 6 Se at 2.66–2.98 Å
Ce ×4; neighbours 6 Se at 2.72–2.94 Å
Se ×4; neighbours 2 Ce at 2.66–2.72 Å
Se ×4; neighbours 4 Ce at 2.85–2.98 Å
Se ×4; neighbours 3 Ce at 2.80–2.82 Å
Se ×4; neighbours 3 Ce at 2.80–2.85 Å
Volume 104.4 Å³ per formula unit, formation energy -437 kJ/mol

### CeSe2
Space group P-1 (No. 2), 12 atoms in the conventional cell
Cell: a = 5.640 Å, b = 6.609 Å, c = 9.133 Å, α = 73.56 °, β = 87.65 °, γ = 89.97 °
Ce ×2; neighbours 7 Se at 2.90–3.07 Å
Ce ×2; neighbours 8 Se at 2.91–3.42 Å
Se ×2; neighbours 4 Ce at 2.90–2.92 Å
Se ×2; neighbours 4 Ce at 2.93–3.02 Å
Se ×1; neighbours 2 Se at 2.82 Å, 4 Ce at 3.07–3.26 Å
Se ×1; neighbours 2 Se at 2.82 Å, 4 Ce at 3.07–3.20 Å
Se ×2; neighbours 1 Se at 2.43 Å, 3 Ce at 3.00–3.42 Å
Volume 81.5 Å³ per formula unit, formation energy -523 kJ/mol